## Crystal structures (computed, from a machine-learned potential, ±0.05 eV per atom)

LaCd2In
Space group P4/mmm (No. 123), 4 atoms in the conventional cell
Cell: a = 4.661 Å, c = 4.768 Å
La ×1; neighbours 4 In at 3.30 Å, 8 Cd at 3.33 Å, 6 La at 4.66–4.77 Å
Cd ×2; neighbours 4 Cd at 3.30 Å, 4 In at 3.33 Å, 4 La at 3.33 Å
In ×1; neighbours 4 La at 3.30 Å, 8 Cd at 3.33 Å
Volume 103.6 Å³ per formula unit, formation energy -1.53 eV per formula unit
Same arrangement of atoms: CePd2Pt, GdPd2Pt

La2CdIn
Space group Pm (No. 6), 4 atoms in the conventional cell
Cell: a = 5.535 Å, b = 3.905 Å, c = 5.537 Å, β = 90.02 °
La ×1; neighbours 4 In at 3.38 Å, 4 Cd at 3.38 Å, 6 La at 3.89–3.94 Å
La ×1; neighbours 4 Cd at 3.38 Å, 4 In at 3.39 Å, 6 La at 3.89–3.94 Å
Cd ×1; neighbours 8 La at 3.38 Å
In ×1; neighbours 8 La at 3.38 Å
Volume 119.7 Å³ per formula unit, formation energy -1.95 eV per formula unit

Li2CdIn
Space group P4/mmm (No. 123), 4 atoms in the conventional cell
Cell: a = 4.642 Å, c = 3.315 Å
Li ×2; neighbours 4 Cd at 2.85 Å, 4 In at 2.85 Å
Cd ×1; neighbours 8 Li at 2.85 Å, 4 In at 3.28 Å, 2 Cd at 3.31 Å
In ×1; neighbours 8 Li at 2.85 Å, 4 Cd at 3.28 Å, 2 In at 3.31 Å
Volume 71.4 Å³ per formula unit, formation energy -1.10 eV per formula unit
Same arrangement of atoms: Na2BaSr, SrCaPb2, Be2RuPd